## Crystal structures (calculated, ±0.05 eV per atom)

Mg3Si4O12
Space group C2/c (No. 15), 76 atoms in the conventional cell
Cell: a = 5.383 Å, b = 9.063 Å, c = 18.821 Å, β = 94.47 °
Mg ×4 at 0.2500 0.7500 0.5000; neighbours 6 O at 2.05–2.25 Å
Mg ×8 at 0.7824 0.9063 0.5003; neighbours 6 O at 1.91–2.19 Å
Si ×8 at 0.3846 0.2557 0.3525; neighbours 4 O at 1.62 Å
Si ×8 at 0.8835 0.0916 0.3524; neighbours 4 O at 1.61–1.63 Å
O ×8 at 0.4117 0.2581 0.4391; neighbours 1 Si at 1.63 Å, 3 Mg at 1.93–2.19 Å
O ×8 at 0.4077 0.5931 0.4393; neighbours 1 Si at 1.63 Å, 3 Mg at 1.94–2.18 Å
O ×8 at 0.4466 0.9536 0.4659; neighbours 3 Mg at 1.91–2.25 Å
O ×8 at 0.6352 0.1828 0.3251; neighbours 2 Si at 1.62 Å
O ×8 at 0.6341 0.6662 0.3255; neighbours 2 Si at 1.62 Å
O ×8 at 0.8619 0.9239 0.3239; neighbours 2 Si at 1.61 Å
Volume 228.9 Å³ per formula unit, formation energy −56.10 eV per formula unit

K2SnN2
Space group P-3m1 (No. 164), 5 atoms in the conventional cell
Cell: a = 3.394 Å, c = 10.446 Å
K ×2 at 0.6667 0.3333 0.2748; neighbours 3 N at 2.62 Å
Sn ×1 at 0.0000 0.0000 0.0000; neighbours 6 N at 2.27 Å
N ×2 at 0.6667 0.3333 0.8911; neighbours 3 Sn at 2.27 Å, 3 K at 2.62 Å
Volume 104.2 Å³ per formula unit, formation energy 1.39 eV per formula unit

CdEr2S4
Space group R3m (No. 160), 210 atoms in the conventional cell
Cell: a = 7.898 Å, c = 95.800 Å
Er ×3 at 0.0000 0.0000 0.9997; neighbours 4 S at 2.56 Å
Er ×3 at 0.6667 0.3333 0.7326; neighbours 4 S at 2.57–2.59 Å
Er ×9 at 0.1640 0.3279 0.7083; neighbours 6 S at 2.68–2.73 Å
Er ×9 at 0.4975 0.9950 0.7747; neighbours 6 S at 2.68–2.73 Å
Er ×9 at 0.8335 0.6669 0.8415; neighbours 6 S at 2.70 Å
Er ×3 at 0.6667 0.3333 0.8080; neighbours 6 S at 2.69–2.72 Å
Er ×9 at 0.1668 0.3336 0.9083; neighbours 6 S at 2.70 Å
Er ×3 at 0.0000 0.0000 0.8749; neighbours 6 S at 2.70 Å
Er ×9 at 0.5000 0.0001 0.9751; neighbours 6 S at 2.69 Å
Er ×3 at 0.3333 0.6667 0.9417; neighbours 6 S at 2.70 Å
Cd ×3 at 0.6667 0.3333 0.6839; neighbours 4 S at 2.53–2.58 Å
Cd ×3 at 0.0000 0.0000 0.6761; neighbours 6 S at 2.67–2.75 Å
Cd ×3 at 0.0000 0.0000 0.7509; neighbours 4 S at 2.52–2.60 Å
Cd ×3 at 0.0000 0.0000 0.7995; neighbours 4 S at 2.55–2.57 Å
Cd ×3 at 0.3333 0.6667 0.7424; neighbours 6 S at 2.67–2.74 Å
Cd ×3 at 0.3333 0.6667 0.8168; neighbours 4 S at 2.55 Å
Cd ×3 at 0.3333 0.6667 0.8664; neighbours 4 S at 2.55 Å
Cd ×3 at 0.6667 0.3333 0.8833; neighbours 4 S at 2.54–2.56 Å
Cd ×3 at 0.6667 0.3333 0.9332; neighbours 4 S at 2.55 Å
Cd ×3 at 0.0000 0.0000 0.9499; neighbours 4 S at 2.53–2.56 Å
S ×9 at 0.8417 0.1583 0.6924; neighbours 2 Cd at 2.53–2.67 Å, 2 Er at 2.68 Å
S ×3 at 0.0000 0.0000 0.7238; neighbours 1 Cd at 2.60 Å, 3 Er at 2.69 Å
S ×9 at 0.1756 0.8244 0.7589; neighbours 2 Cd at 2.52–2.67 Å, 2 Er at 2.68 Å
S ×9 at 0.4883 0.9766 0.7244; neighbours 3 Er at 2.57–2.70 Å, 1 Cd at 2.74 Å
S ×3 at 0.3333 0.6667 0.6932; neighbours 4 Er at 2.58–2.73 Å
S ×3 at 0.3333 0.6667 0.7902; neighbours 1 Cd at 2.55 Å, 3 Er at 2.69 Å
S ×9 at 0.8230 0.6460 0.7910; neighbours 1 Cd at 2.55 Å, 3 Er at 2.69–2.72 Å
S ×9 at 0.5099 0.4901 0.8254; neighbours 1 Cd at 2.55 Å, 3 Er at 2.70–2.72 Å
S ×3 at 0.6667 0.3333 0.7596; neighbours 4 Er at 2.59–2.73 Å
S ×3 at 0.6667 0.3333 0.8568; neighbours 1 Cd at 2.54 Å, 3 Er at 2.71 Å
S ×9 at 0.8430 0.1570 0.8922; neighbours 1 Cd at 2.56 Å, 3 Er at 2.70 Å
S ×9 at 0.1567 0.3134 0.8578; neighbours 1 Cd at 2.55 Å, 3 Er at 2.70 Å
S ×3 at 0.0000 0.0000 0.8263; neighbours 1 Cd at 2.57 Å, 3 Er at 2.70 Å
S ×3 at 0.0000 0.0000 0.9235; neighbours 1 Cd at 2.53 Å, 3 Er at 2.71 Å
S ×9 at 0.1762 0.8238 0.9589; neighbours 1 Cd at 2.56 Å, 3 Er at 2.71 Å
S ×9 at 0.4901 0.9801 0.9246; neighbours 1 Cd at 2.55 Å, 3 Er at 2.70 Å
S ×3 at 0.3333 0.6667 0.8931; neighbours 1 Cd at 2.56 Å, 3 Er at 2.70 Å
S ×3 at 0.3333 0.6667 0.9903; neighbours 1 Cd at 2.58 Å, 3 Er at 2.71 Å
S ×9 at 0.8221 0.6442 0.9912; neighbours 3 Er at 2.56–2.69 Å, 1 Cd at 2.75 Å
S ×3 at 0.6667 0.3333 0.9599; neighbours 1 Cd at 2.56 Å, 3 Er at 2.71 Å
Volume 172.5 Å³ per formula unit, formation energy −13.42 eV per formula unit

CdIrO3
Space group R-3 (No. 148), 30 atoms in the conventional cell
Cell: a = 5.361 Å, c = 14.651 Å
Cd ×6 at 0.3333 0.6667 0.0337; neighbours 6 O at 2.18–2.46 Å
Ir ×6 at 0.0000 0.0000 0.1601; neighbours 6 O at 2.01 Å
O ×18 at 0.3499 0.0490 0.0923; neighbours 2 Ir at 2.01 Å, 2 Cd at 2.18–2.46 Å
Volume 60.8 Å³ per formula unit, formation energy −4.64 eV per formula unit

Mo2WSe4S2
Space group P3m1 (No. 156), 9 atoms in the conventional cell
Cell: a = 3.231 Å, c = 28.220 Å
Mo ×1 at 0.0000 0.0000 0.1218; neighbours 6 S at 2.42 Å
Mo ×1 at 0.3333 0.6667 0.3442; neighbours 6 Se at 2.51 Å
W ×1 at 0.0000 0.0000 0.5750; neighbours 6 Se at 2.51 Å
Se ×1 at 0.0000 0.0000 0.4037; neighbours 3 Mo at 2.51 Å
Se ×1 at 0.3333 0.6667 0.5151; neighbours 3 W at 2.52 Å
Se ×1 at 0.3333 0.6667 0.6347; neighbours 3 W at 2.51 Å
Se ×1 at 0.0000 0.0000 0.2847; neighbours 3 Mo at 2.51 Å
S ×1 at 0.3333 0.6667 0.0673; neighbours 3 Mo at 2.42 Å
S ×1 at 0.3333 0.6667 0.1763; neighbours 3 Mo at 2.42 Å
Volume 255.2 Å³ per formula unit, formation energy −6.74 eV per formula unit

Li4Mn2Nb3V3O16
Space group P1 (No. 1), 28 atoms in the conventional cell
Cell: a = 5.983 Å, b = 5.984 Å, c = 9.888 Å, α = 89.66 °, β = 89.67 °, γ = 60.73 °
Li ×1 at 0.3173 0.3309 0.9065; neighbours 4 O at 1.92–2.09 Å
Li ×1 at 0.0073 0.9915 0.0032; neighbours 4 O at 1.83–1.93 Å
Li ×1 at 0.9756 0.9970 0.4908; neighbours 4 O at 1.75–2.07 Å
Li ×1 at 0.6688 0.6624 0.3720; neighbours 4 O at 1.91–2.31 Å
Mn ×1 at 0.3416 0.3514 0.4833; neighbours 6 O at 2.11–2.29 Å
Mn ×1 at 0.6764 0.6752 0.0168; neighbours 6 O at 2.03–2.59 Å
Nb ×1 at 0.1775 0.1718 0.2195; neighbours 6 O at 1.95–2.05 Å
Nb ×1 at 0.3340 0.8606 0.7025; neighbours 6 O at 1.87–2.18 Å
Nb ×1 at 0.8012 0.3383 0.7303; neighbours 6 O at 1.85–2.21 Å
V ×1 at 0.1771 0.6642 0.2131; neighbours 6 O at 1.98–2.08 Å
V ×1 at 0.6692 0.1731 0.2120; neighbours 6 O at 1.98–2.08 Å
V ×1 at 0.8421 0.8167 0.7151; neighbours 6 O at 1.96–2.09 Å
O ×1 at 0.1575 0.6935 0.6077; neighbours 1 V at 1.96 Å, 1 Li at 1.97 Å, 1 Nb at 2.01 Å, 1 Mn at 2.17 Å
O ×1 at 0.4886 0.4831 0.3257; neighbours 1 Li at 1.91 Å, 2 V at 1.98 Å, 1 Mn at 2.11 Å
O ×1 at 0.3321 0.3282 0.1007; neighbours 1 Li at 1.92 Å, 1 Nb at 1.98 Å, 2 V at 2.08 Å
O ×1 at 0.0086 0.0049 0.3154; neighbours 1 Li at 1.75 Å, 1 Nb at 1.97 Å, 2 V at 2.05 Å
O ×1 at 0.0075 0.9992 0.8184; neighbours 1 Li at 1.83 Å, 2 Nb at 1.99–2.05 Å, 1 V at 2.07 Å
O ×1 at 0.6894 0.1493 0.6103; neighbours 1 Li at 1.90 Å, 1 Nb at 1.97 Å, 1 V at 2.02 Å, 1 Mn at 2.22 Å
O ×1 at 0.0326 0.4815 0.3302; neighbours 1 Li at 1.94 Å, 1 Nb at 1.96 Å, 1 V at 2.04 Å, 1 Mn at 2.22 Å
O ×1 at 0.4846 0.0297 0.3310; neighbours 1 Nb at 1.95 Å, 1 Li at 1.96 Å, 1 V at 2.06 Å, 1 Mn at 2.26 Å
O ×1 at 0.8523 0.8469 0.1105; neighbours 1 Li at 1.87 Å, 2 V at 1.98 Å, 1 Mn at 2.03 Å
O ×1 at 0.1493 0.1622 0.6024; neighbours 2 Nb at 1.87–2.21 Å, 1 Li at 2.07 Å, 1 Mn at 2.29 Å
O ×1 at 0.5121 0.9620 0.8264; neighbours 1 Nb at 1.91 Å, 1 V at 2.04 Å, 1 Li at 2.09 Å, 1 Mn at 2.41 Å
O ×1 at 0.9665 0.5018 0.8264; neighbours 1 Nb at 1.95 Å, 1 V at 1.98 Å, 1 Li at 2.00 Å, 1 Mn at 2.42 Å
O ×1 at 0.6614 0.6514 0.6060; neighbours 2 Nb at 1.98–2.04 Å, 1 V at 2.09 Å, 1 Li at 2.31 Å
O ×1 at 0.3161 0.8496 0.1040; neighbours 1 Li at 1.90 Å, 1 V at 1.99 Å, 1 Nb at 2.04 Å, 1 Mn at 2.07 Å
O ×1 at 0.4976 0.5132 0.8259; neighbours 2 Nb at 1.85–2.18 Å, 1 Li at 2.03 Å, 1 Mn at 2.59 Å
O ×1 at 0.8552 0.3098 0.1016; neighbours 1 Li at 1.93 Å, 1 V at 1.99 Å, 1 Nb at 2.05 Å, 1 Mn at 2.08 Å
Volume 308.8 Å³ per formula unit, formation energy −71.32 eV per formula unit